## Relaxed crystal structures (calculated, ±0.05 eV/atom)

### NaH4CNSO2
Space group C2/c (No. 15), 80 atoms in the conventional cell
Cell: a = 11.984 Å, b = 13.696 Å, c = 6.306 Å, β = 109.34 °
Na ×4 at 0.0000 0.9333 0.2500; neighbours 2 O at 2.38 Å, 4 N at 2.50–2.52 Å
Na ×4 at 0.0000 0.2003 0.2500; neighbours 4 O at 2.40–2.46 Å, 2 N at 2.51 Å
H ×8 at 0.6970 0.6738 0.6660; neighbours 1 O at 0.97 Å
H ×8 at 0.1159 0.2541 0.6938; neighbours 1 O at 0.97 Å
H ×8 at 0.1271 0.3683 0.1053; neighbours 1 O at 0.97 Å
H ×8 at 0.1238 0.3824 0.3447; neighbours 1 O at 0.97 Å
C ×8 at 0.7231 0.5737 0.1986; neighbours 1 N at 1.18 Å, 1 S at 1.65 Å
S ×8 at 0.8671 0.5807 0.2528; neighbours 1 C at 1.65 Å
N ×8 at 0.6207 0.5666 0.1619; neighbours 1 C at 1.18 Å, 3 Na at 2.50–2.52 Å
O ×8 at 0.1139 0.1872 0.6418; neighbours 2 H at 0.97 Å, 2 Na at 2.38–2.40 Å
O ×8 at 0.1370 0.3334 0.2446; neighbours 2 H at 0.97 Å, 1 Na at 2.46 Å
Volume 122.1 Å³ per formula unit, formation energy -0.847 eV/atom

---

### Li6VO3F3
Space group P1 (No. 1), 26 atoms in the conventional cell
Cell: a = 5.105 Å, b = 6.459 Å, c = 7.716 Å, α = 89.71 °, β = 88.12 °, γ = 73.72 °
Li ×1 at 0.8880 0.9174 0.6583; neighbours 3 F at 1.95–2.08 Å, 2 O at 2.02–2.09 Å
Li ×1 at 0.7600 0.3356 0.7787; neighbours 3 O at 1.94–2.03 Å, 1 F at 1.95 Å
Li ×1 at 0.7070 0.8276 0.2396; neighbours 2 O at 1.88 Å, 2 F at 1.95–1.98 Å
Li ×1 at 0.0740 0.5471 0.8589; neighbours 3 O at 1.89 Å, 1 F at 2.06 Å
Li ×1 at 0.3956 0.1987 0.0924; neighbours 2 F at 1.91–2.09 Å, 3 O at 1.98–2.22 Å
Li ×1 at 0.4417 0.6773 0.5883; neighbours 3 F at 1.93–2.16 Å, 2 O at 1.93–2.06 Å
Li ×1 at 0.5599 0.3214 0.3968; neighbours 2 O at 1.86–1.91 Å, 3 F at 1.96–2.24 Å
Li ×1 at 0.6153 0.8030 0.8944; neighbours 3 O at 1.88–2.17 Å, 2 F at 2.13–2.35 Å
Li ×1 at 0.9337 0.4547 0.1461; neighbours 4 O at 1.91–2.14 Å
Li ×1 at 0.2791 0.6500 0.2380; neighbours 2 F at 1.95–2.01 Å, 3 O at 2.07–2.11 Å
Li ×1 at 0.3238 0.1674 0.7693; neighbours 2 O at 1.84–1.86 Å, 2 F at 1.91–2.02 Å
Li ×1 at 0.0944 0.0884 0.3449; neighbours 4 F at 1.92–2.08 Å, 1 O at 1.98 Å
V ×1 at 0.9655 0.5063 0.4889; neighbours 3 O at 1.88–1.93 Å, 3 F at 2.09–2.18 Å
V ×1 at 0.9815 0.0057 0.9907; neighbours 3 O at 1.87–1.93 Å, 3 F at 2.08–2.17 Å
O ×1 at 0.7833 0.6316 0.7026; neighbours 5 Li at 1.88–2.09 Å, 1 V at 1.93 Å
O ×1 at 0.9659 0.7231 0.0582; neighbours 5 Li at 1.88–2.17 Å, 1 V at 1.92 Å
O ×1 at 0.6514 0.5848 0.3556; neighbours 1 V at 1.88 Å, 5 Li at 1.89–2.14 Å
O ×1 at 0.6653 0.0805 0.8616; neighbours 5 Li at 1.84–2.22 Å, 1 V at 1.87 Å
O ×1 at 0.0682 0.2736 0.9487; neighbours 5 Li at 1.86–2.03 Å, 1 V at 1.93 Å
O ×1 at 0.2163 0.3515 0.3092; neighbours 5 Li at 1.86–2.11 Å, 1 V at 1.93 Å
F ×1 at 0.8887 0.2134 0.5501; neighbours 4 Li at 1.92–2.08 Å, 1 V at 2.09 Å
F ×1 at 0.2325 0.8831 0.7721; neighbours 4 Li at 1.95–2.13 Å, 1 V at 2.10 Å
F ×1 at 0.3433 0.9235 0.1462; neighbours 5 Li at 1.91–2.35 Å, 1 V at 2.17 Å
F ×1 at 0.3268 0.4252 0.6473; neighbours 4 Li at 1.91–2.24 Å, 1 V at 2.18 Å
F ×1 at 0.7643 0.1170 0.2204; neighbours 4 Li at 1.93–2.09 Å, 1 V at 2.08 Å
F ×1 at 0.0743 0.7920 0.4425; neighbours 4 Li at 1.95–2.16 Å, 1 V at 2.10 Å
Volume 122.0 Å³ per formula unit, formation energy -2.607 eV/atom

---

### Ba2YSb3O8
Space group P1 (No. 1), 14 atoms in the conventional cell
Cell: a = 4.505 Å, b = 4.522 Å, c = 12.204 Å, α = 96.74 °, β = 94.85 °, γ = 92.46 °
Ba ×1 at 0.5691 0.5363 0.1522; neighbours 8 O at 2.54–3.30 Å
Ba ×1 at 0.4458 0.4448 0.8395; neighbours 8 O at 2.64–3.06 Å
Y ×1 at 0.3643 0.6404 0.5035; neighbours 6 O at 2.25–2.39 Å
Sb ×1 at 0.0912 0.1018 0.3185; neighbours 3 O at 1.92–2.03 Å
Sb ×1 at 0.0281 0.9560 0.9942; neighbours 3 O at 1.95–2.14 Å
Sb ×1 at 0.8826 0.9680 0.6854; neighbours 3 O at 1.95–2.00 Å
O ×1 at 0.3474 0.1218 0.4597; neighbours 1 Sb at 1.98 Å, 2 Y at 2.30–2.34 Å
O ×1 at 0.1725 0.5497 0.3258; neighbours 1 Sb at 2.03 Å, 1 Y at 2.25 Å, 2 Ba at 2.88–3.30 Å
O ×1 at 0.0093 0.3807 0.9825; neighbours 1 Sb at 1.95 Å, 4 Ba at 2.76–3.13 Å
O ×1 at 0.3596 0.0419 0.2052; neighbours 1 Sb at 1.92 Å, 2 Ba at 2.54–2.56 Å
O ×1 at 0.4458 0.8653 0.6817; neighbours 1 Sb at 2.00 Å, 1 Y at 2.28 Å, 2 Ba at 2.86–3.06 Å
O ×1 at 0.8877 0.6612 0.5594; neighbours 1 Sb at 1.95 Å, 2 Y at 2.31–2.39 Å
O ×1 at 0.9471 0.7789 0.8228; neighbours 2 Sb at 1.98–2.14 Å, 2 Ba at 2.70–2.77 Å
O ×1 at 0.4496 0.9533 0.9696; neighbours 1 Sb at 1.95 Å, 4 Ba at 2.64–3.24 Å
Volume 245.6 Å³ per formula unit, formation energy -2.369 eV/atom

* * *

## Relaxed crystal structures (±5 kJ/mol per atom)

### CsMg6CO8
Space group P1 (No. 1), 16 atoms in the conventional cell
Cell: a = 4.093 Å, b = 4.094 Å, c = 12.193 Å, α = 90.34 °, β = 90.04 °, γ = 90.08 °
Cs ×1 at 0.0074 0.0004 0.0300; neighbours 5 O at 2.76–3.51 Å
Mg ×1 at 0.5062 0.4987 0.8771; neighbours 5 O at 2.05–2.20 Å
Mg ×1 at 0.5066 0.4915 0.5316; neighbours 6 O at 2.01–2.14 Å
Mg ×1 at 0.0062 0.4908 0.7220; neighbours 6 O at 1.90–2.39 Å
Mg ×1 at 0.9958 0.5047 0.3497; neighbours 5 O at 2.05–2.24 Å
Mg ×1 at 0.5110 0.9957 0.7220; neighbours 6 O at 1.89–2.39 Å
Mg ×1 at 0.4900 0.9988 0.3497; neighbours 5 O at 2.05–2.24 Å
C ×1 at 0.0714 0.9272 0.5572; neighbours 3 O at 1.38 Å
O ×1 at 0.0069 0.9938 0.6662; neighbours 1 C at 1.38 Å, 4 Mg at 2.14–2.17 Å
O ×1 at 0.9912 0.0028 0.3175; neighbours 4 Mg at 2.08 Å, 1 Cs at 3.51 Å
O ×1 at 0.5062 0.4951 0.6966; neighbours 6 Mg at 2.01–2.20 Å
O ×1 at 0.4980 0.4970 0.3648; neighbours 5 Mg at 2.03–2.06 Å
O ×1 at 0.0065 0.4971 0.8774; neighbours 3 Mg at 1.90–2.05 Å, 2 Cs at 2.76 Å
O ×1 at 0.9984 0.6081 0.5305; neighbours 1 C at 1.38 Å, 4 Mg at 2.07–2.39 Å
O ×1 at 0.5079 0.9984 0.8774; neighbours 3 Mg at 1.89–2.05 Å, 2 Cs at 2.76 Å
O ×1 at 0.3901 0.9998 0.5305; neighbours 1 C at 1.38 Å, 4 Mg at 2.07–2.39 Å
Volume 204.3 Å³ per formula unit, formation energy -3619 kJ/mol

### FeCu3
Space group P4/mmm (No. 123), 4 atoms in the conventional cell
Cell: a = 2.523 Å, c = 7.373 Å
Fe ×1 at 0.5000 0.5000 0.0000; neighbours 4 Fe at 2.52 Å, 8 Cu at 2.58 Å
Cu ×2 at 0.0000 0.0000 0.7470; neighbours 8 Cu at 2.52–2.55 Å, 4 Fe at 2.58 Å
Cu ×1 at 0.5000 0.5000 0.5000; neighbours 12 Cu at 2.52–2.55 Å
Volume 46.9 Å³ per formula unit, formation energy 32 kJ/mol

### LiCu4P3O12
Space group P2_1 (No. 4), 80 atoms in the conventional cell
Cell: a = 10.006 Å, b = 5.912 Å, c = 14.245 Å, β = 90.03 °
Li ×2 at 0.4815 0.9296 0.0001; neighbours 5 O at 1.91–2.15 Å
Li ×2 at 0.9816 0.5708 0.5000; neighbours 5 O at 1.91–2.15 Å
Cu ×2 at 0.5960 0.9456 0.3843; neighbours 4 O at 1.88–1.97 Å
Cu ×2 at 0.5977 0.9443 0.6159; neighbours 4 O at 1.87–1.97 Å
Cu ×2 at 0.1894 0.8569 0.3343; neighbours 5 O at 1.91–2.46 Å
Cu ×2 at 0.1904 0.8573 0.6639; neighbours 6 O at 1.91–2.47 Å
Cu ×2 at 0.6917 0.6411 0.8372; neighbours 6 O at 1.91–2.46 Å
Cu ×2 at 0.6883 0.6443 0.1672; neighbours 4 O at 1.91–2.15 Å
Cu ×2 at 0.0983 0.5545 0.8842; neighbours 4 O at 1.88–1.96 Å
Cu ×2 at 0.0958 0.5554 0.1158; neighbours 4 O at 1.87–1.98 Å
P ×2 at 0.1557 0.9804 0.0010; neighbours 4 O at 1.51–1.57 Å
P ×2 at 0.8849 0.8709 0.3229; neighbours 4 O at 1.51–1.57 Å
P ×2 at 0.8849 0.8693 0.6779; neighbours 4 O at 1.51–1.58 Å
P ×2 at 0.3848 0.6309 0.8225; neighbours 4 O at 1.51–1.57 Å
P ×2 at 0.3849 0.6290 0.1775; neighbours 4 O at 1.51–1.58 Å
P ×2 at 0.6558 0.5196 0.4995; neighbours 4 O at 1.50–1.57 Å
O ×2 at 0.7176 0.9543 0.8649; neighbours 1 P at 1.58 Å, 2 Cu at 1.91–1.98 Å
O ×2 at 0.7173 0.9546 0.1369; neighbours 1 P at 1.57 Å, 2 Cu at 1.91–1.96 Å
O ×2 at 0.9534 0.9702 0.7626; neighbours 1 P at 1.51 Å, 1 Cu at 1.87 Å
O ×2 at 0.9524 0.9716 0.2380; neighbours 1 P at 1.51 Å, 1 Cu at 1.88 Å
O ×2 at 0.1977 0.9621 0.5026; neighbours 1 P at 1.50 Å, 1 Li at 1.91 Å, 1 Cu at 2.38 Å
O ×2 at 0.4068 0.9226 0.4110; neighbours 1 P at 1.53 Å, 2 Cu at 1.94–2.46 Å
O ×2 at 0.4094 0.9217 0.5894; neighbours 1 P at 1.54 Å, 2 Cu at 1.93–2.47 Å
O ×2 at 0.2949 0.8348 0.7963; neighbours 1 P at 1.55 Å, 2 Cu at 1.91–2.16 Å
O ×2 at 0.2957 0.8342 0.2027; neighbours 1 P at 1.55 Å, 2 Cu at 1.91–2.16 Å
O ×2 at 0.9928 0.8158 0.3947; neighbours 1 P at 1.52 Å, 2 Li at 2.09–2.14 Å, 1 Cu at 2.16 Å
O ×2 at 0.9910 0.8136 0.6053; neighbours 1 P at 1.52 Å, 2 Li at 2.08–2.15 Å, 1 Cu at 2.18 Å
O ×2 at 0.6374 0.7840 0.4997; neighbours 1 P at 1.57 Å, 2 Cu at 1.95 Å
O ×2 at 0.1376 0.7159 0.0004; neighbours 1 P at 1.57 Å, 2 Cu at 1.94 Å
O ×2 at 0.4897 0.6872 0.8957; neighbours 1 P at 1.52 Å, 2 Li at 2.07–2.15 Å, 1 Cu at 2.20 Å
O ×2 at 0.4936 0.6838 0.1061; neighbours 1 P at 1.52 Å, 2 Li at 2.10–2.15 Å, 1 Cu at 2.15 Å
O ×2 at 0.7956 0.6657 0.2975; neighbours 1 P at 1.55 Å, 2 Cu at 1.91–2.15 Å
O ×2 at 0.7952 0.6650 0.7038; neighbours 1 P at 1.55 Å, 2 Cu at 1.91–2.17 Å
O ×2 at 0.9106 0.5772 0.9106; neighbours 1 P at 1.53 Å, 2 Cu at 1.92–2.46 Å
O ×2 at 0.9059 0.5782 0.0890; neighbours 1 P at 1.54 Å, 1 Cu at 1.94 Å
O ×2 at 0.6979 0.5383 0.9949; neighbours 1 P at 1.51 Å, 1 Li at 1.91 Å, 1 Cu at 2.33 Å
O ×2 at 0.4522 0.5281 0.2625; neighbours 1 P at 1.51 Å, 1 Cu at 1.87 Å
O ×2 at 0.4539 0.5305 0.7380; neighbours 1 P at 1.51 Å, 1 Cu at 1.88 Å
O ×2 at 0.2172 0.5457 0.3637; neighbours 1 P at 1.58 Å, 2 Cu at 1.91–1.97 Å
O ×2 at 0.2177 0.5451 0.6355; neighbours 1 P at 1.57 Å, 2 Cu at 1.91–1.97 Å
Volume 210.7 Å³ per formula unit, formation energy -3690 kJ/mol

### Li7Mn5O12
Space group P-1 (No. 2), 24 atoms in the conventional cell
Cell: a = 2.910 Å, b = 5.894 Å, c = 12.387 Å, α = 76.60 °, β = 88.38 °, γ = 86.32 °
Li ×1 at 0.0000 0.0000 0.5000; neighbours 6 O at 1.99–2.15 Å
Li ×1 at 0.5000 0.5000 0.0000; neighbours 6 O at 2.09–2.13 Å
Li ×1 at 0.0000 0.5000 0.5000; neighbours 6 O at 2.00–2.13 Å
Li ×2 at 0.5250 0.1898 0.6524; neighbours 6 O at 1.97–2.48 Å
Li ×2 at 0.0018 0.3377 0.8311; neighbours 6 O at 2.01–2.14 Å
Mn ×1 at 0.5000 0.0000 0.0000; neighbours 6 O at 1.91–2.19 Å, 2 Mn at 2.82 Å
Mn ×2 at 0.4817 0.6633 0.6578; neighbours 6 O at 1.77–2.00 Å
Mn ×2 at 0.0177 0.1700 0.1682; neighbours 6 O at 1.89–2.21 Å, 1 Mn at 2.82 Å
O ×2 at 0.9592 0.8850 0.6701; neighbours 3 Mn at 1.96–2.00 Å, 3 Li at 2.06–2.48 Å
O ×2 at 0.4935 0.7459 0.5111; neighbours 1 Mn at 1.77 Å, 5 Li at 1.97–2.15 Å
O ×2 at 0.5233 0.0733 0.8385; neighbours 3 Mn at 1.91–2.21 Å, 3 Li at 2.09–2.25 Å
O ×2 at 0.0354 0.2406 0.0073; neighbours 3 Mn at 1.91–2.19 Å, 3 Li at 2.09–2.13 Å
O ×2 at 0.5488 0.4040 0.1760; neighbours 3 Mn at 1.89–2.15 Å, 3 Li at 2.06–2.13 Å
O ×2 at 0.9945 0.5532 0.3350; neighbours 2 Mn at 1.91–1.93 Å, 4 Li at 2.00–2.16 Å
Volume 206.2 Å³ per formula unit, formation energy -4999 kJ/mol